# Relaxed crystal structures (computed, ±1.2 kcal/mol per atom)

### Li2NiSiO4
Space group P1 (No. 1), 24 atoms in the conventional cell
Cell: a = 4.878 Å, b = 4.923 Å, c = 11.260 Å, α = 87.64 °, β = 88.55 °, γ = 61.13 °
Li ×1; neighbours 4 O at 1.86–2.04 Å
Li ×1; neighbours 4 O at 1.93–2.00 Å
Li ×1; neighbours 4 O at 1.84–2.00 Å
Li ×1; neighbours 4 O at 1.87–2.03 Å
Li ×1; neighbours 4 O at 1.92–2.00 Å
Li ×1; neighbours 4 O at 1.84–2.01 Å
Si ×1; neighbours 4 O at 1.62–1.64 Å
Si ×1; neighbours 4 O at 1.63 Å
Si ×1; neighbours 4 O at 1.63 Å
Ni ×1; neighbours 4 O at 1.96–2.05 Å
Ni ×1; neighbours 4 O at 1.98–2.04 Å
Ni ×1; neighbours 4 O at 1.94–2.00 Å
O ×1; neighbours 1 Si at 1.63 Å, 2 Li at 1.87–2.00 Å, 1 Ni at 1.94 Å
O ×1; neighbours 1 Si at 1.64 Å, 2 Li at 1.96–2.00 Å, 1 Ni at 2.05 Å
O ×1; neighbours 1 Si at 1.64 Å, 1 Ni at 2.00 Å, 2 Li at 2.00–2.04 Å
O ×1; neighbours 1 Si at 1.63 Å, 2 Li at 1.84–1.92 Å, 1 Ni at 1.98 Å
O ×1; neighbours 1 Si at 1.63 Å, 2 Li at 1.92 Å, 1 Ni at 2.03 Å
O ×1; neighbours 1 Si at 1.63 Å, 2 Li at 1.92–1.97 Å, 1 Ni at 1.97 Å
O ×1; neighbours 1 Si at 1.62 Å, 2 Li at 1.86–1.97 Å, 1 Ni at 1.97 Å
O ×1; neighbours 1 Si at 1.64 Å, 2 Li at 1.98–2.01 Å, 1 Ni at 2.04 Å
O ×1; neighbours 1 Si at 1.63 Å, 2 Li at 1.93–2.03 Å, 1 Ni at 1.96 Å
O ×1; neighbours 1 Si at 1.63 Å, 2 Li at 1.84–1.91 Å, 1 Ni at 1.98 Å
O ×1; neighbours 1 Si at 1.63 Å, 2 Li at 1.88–1.90 Å, 1 Ni at 2.02 Å
O ×1; neighbours 1 Si at 1.63 Å, 2 Li at 1.95 Å, 1 Ni at 2.00 Å
Volume 78.9 Å³ per formula unit, formation energy -437 kcal/mol

### Na5Mn2C2P2O14
Space group P1 (No. 1), 75 atoms in the conventional cell
Cell: a = 6.675 Å, b = 8.846 Å, c = 15.248 Å, α = 90.29 °, β = 90.07 °, γ = 92.19 °
Na: neighbours 6 to 7 O at 2.17–3.04 Å
Mn: neighbours 6 O at 1.91–2.35 Å
P: neighbours 4 O at 1.51–1.58 Å
C: neighbours 3 O at 1.23–1.32 Å
O: neighbours 0 to 1 C at 1.23–1.32 Å, 1 to 4 Na at 2.17–3.04 Å, 0 to 1 Mn at 1.91–2.35 Å, 0 to 1 P at 1.51–1.58 Å
Volume 299.9 Å³ per formula unit, formation energy -1290 kcal/mol

### Na3InP2O8
Space group C2/m (No. 12), 28 atoms in the conventional cell
Cell: a = 8.594 Å, b = 5.438 Å, c = 6.993 Å, β = 90.19 °
Na ×4; neighbours 8 O at 2.26–2.88 Å
Na ×2; neighbours 6 O at 2.25–2.48 Å
In ×2; neighbours 6 O at 2.12–2.16 Å
P ×4; neighbours 4 O at 1.50–1.56 Å
O ×4; neighbours 1 P at 1.50 Å, 4 Na at 2.25–2.88 Å
O ×8; neighbours 1 P at 1.56 Å, 1 In at 2.16 Å, 3 Na at 2.42–2.75 Å
O ×4; neighbours 1 P at 1.53 Å, 1 In at 2.12 Å, 1 Na at 2.36 Å
Volume 163.4 Å³ per formula unit, formation energy -804 kcal/mol

### YH7C4O11
Space group P-1 (No. 2), 92 atoms in the conventional cell
Cell: a = 8.670 Å, b = 8.673 Å, c = 12.658 Å, α = 88.99 °, β = 88.83 °, γ = 89.99 °
Y ×2; neighbours 9 O at 2.34–2.44 Å
Y ×2; neighbours 9 O at 2.34–2.45 Å
H ×2; neighbours 1 O at 0.98 Å
H ×2; neighbours 1 O at 0.97 Å
H ×2; neighbours 1 O at 0.97 Å
H ×2; neighbours 1 O at 1.05 Å
H ×2; neighbours 1 O at 1.00 Å
H ×2; neighbours 1 O at 1.00 Å
H ×2; neighbours 1 O at 1.05 Å
H ×2; neighbours 1 O at 0.96 Å
H ×2; neighbours 1 O at 0.98 Å
H ×2; neighbours 1 O at 1.01 Å
H ×2; neighbours 1 O at 0.97 Å
H ×2; neighbours 1 O at 0.97 Å
H ×2; neighbours 1 O at 0.96 Å
H ×2; neighbours 1 O at 1.01 Å
C ×2; neighbours 2 O at 1.25 Å, 1 C at 1.54 Å
C ×2; neighbours 2 O at 1.25 Å, 1 C at 1.54 Å
C ×2; neighbours 2 O at 1.25 Å, 1 C at 1.54 Å
C ×2; neighbours 2 O at 1.24–1.26 Å, 1 C at 1.54 Å
C ×2; neighbours 2 O at 1.24–1.26 Å, 1 C at 1.53 Å
C ×2; neighbours 2 O at 1.24–1.26 Å, 1 C at 1.54 Å
C ×2; neighbours 2 O at 1.25 Å, 1 C at 1.54 Å
C ×2; neighbours 2 O at 1.24–1.26 Å, 1 C at 1.53 Å
O ×2; neighbours 1 C at 1.24 Å, 1 Y at 2.36 Å
O ×2; neighbours 1 C at 1.24 Å, 1 Y at 2.34 Å
O ×2; neighbours 1 C at 1.26 Å, 1 Y at 2.44 Å
O ×2; neighbours 3 H at 1.00–1.05 Å
O ×2; neighbours 2 H at 0.96 Å, 1 Y at 2.43 Å
O ×2; neighbours 1 C at 1.26 Å, 1 Y at 2.41 Å
O ×2; neighbours 2 H at 0.96 Å, 1 Y at 2.43 Å
O ×2; neighbours 1 C at 1.24 Å, 1 Y at 2.41 Å
O ×2; neighbours 1 C at 1.25 Å, 1 Y at 2.34 Å
O ×2; neighbours 1 C at 1.25 Å, 1 Y at 2.36 Å
O ×2; neighbours 1 C at 1.26 Å, 1 Y at 2.40 Å
O ×2; neighbours 1 C at 1.26 Å, 1 Y at 2.42 Å
O ×2; neighbours 1 C at 1.26 Å, 1 Y at 2.38 Å
O ×2; neighbours 2 H at 0.97 Å
O ×2; neighbours 1 C at 1.25 Å, 1 Y at 2.38 Å
O ×2; neighbours 1 C at 1.25 Å, 1 Y at 2.40 Å
O ×2; neighbours 1 C at 1.24 Å, 1 Y at 2.43 Å
O ×2; neighbours 1 C at 1.25 Å, 1 Y at 2.43 Å
O ×2; neighbours 1 C at 1.26 Å, 1 Y at 2.40 Å
O ×2; neighbours 1 C at 1.25 Å, 1 Y at 2.45 Å
O ×2; neighbours 3 H at 1.00–1.05 Å
O ×2; neighbours 2 H at 0.97 Å
Volume 237.9 Å³ per formula unit, formation energy -807 kcal/mol